Relaxed crystal structures (computed, machine-learned potential, ±5 kJ/mol per atom)

### TbNi4Al
Space group P-6m2 (No. 187), 6 atoms in the conventional cell
Cell: a = 5.040 Å, c = 3.857 Å
Tb ×1 at 0.3333 0.6667 0.5000; neighbours 15 Ni at 2.91–3.17 Å, 3 Al at 2.91 Å, 2 Tb at 3.86 Å
Al ×1 at 0.6667 0.3333 0.5000; neighbours 9 Ni at 2.43–2.91 Å, 3 Tb at 2.91 Å
Ni ×1 at 0.0000 0.0000 0.5000; neighbours 6 Ni at 2.41 Å, 3 Tb at 2.91 Å, 3 Al at 2.91 Å
Ni ×3 at 0.3293 0.1647 0.0000; neighbours 6 Ni at 2.41–2.55 Å, 2 Al at 2.43 Å, 4 Tb at 3.17 Å
Volume 84.9 Å³ per formula unit, formation energy -257 kJ/mol
Same arrangement of atoms: GdCo4Si, ErNi4Al, TbNi4Cu, DyNi4Al

### HgSO4
Space group P2_1/c (No. 14), 48 atoms in the conventional cell
Cell: a = 4.967 Å, b = 13.447 Å, c = 11.855 Å, β = 98.51 °
Hg ×4 at 0.7925 0.1587 0.3912; neighbours 2 O at 2.16–2.73 Å, 1 Hg at 2.51 Å
Hg ×4 at 0.8568 0.1612 0.1851; neighbours 2 O at 2.16–2.69 Å, 1 Hg at 2.51 Å
S ×4 at 0.4463 0.1151 0.5952; neighbours 4 O at 1.44–1.49 Å
S ×4 at 0.2020 0.1250 0.9814; neighbours 4 O at 1.43–1.49 Å
O ×4 at 0.2693 0.0785 0.4969; neighbours 1 S at 1.44 Å, 1 Hg at 2.73 Å
O ×4 at 0.3230 0.1894 0.6641; neighbours 1 S at 1.48 Å
O ×4 at 0.7034 0.1557 0.5639; neighbours 1 S at 1.49 Å, 1 Hg at 2.16 Å
O ×4 at 0.5080 0.0409 0.6890; neighbours 1 S at 1.49 Å
O ×4 at 0.3778 0.0909 0.0805; neighbours 1 S at 1.43 Å, 1 Hg at 2.69 Å
O ×4 at 0.1393 0.0509 0.8881; neighbours 1 S at 1.49 Å
O ×4 at 0.9426 0.1654 0.0118; neighbours 1 S at 1.49 Å, 1 Hg at 2.16 Å
O ×4 at 0.3234 0.1995 0.9114; neighbours 1 S at 1.48 Å
Volume 97.9 Å³ per formula unit, formation energy -504 kJ/mol

### Na6Mg3ZrSi2S4O24
Space group P1 (No. 1), 120 atoms in the conventional cell
Cell: a = 8.876 Å, b = 8.884 Å, c = 21.743 Å, α = 89.51 °, β = 89.67 °, γ = 60.14 °
Na: neighbours 6 to 9 O at 2.24–3.02 Å
Mg: neighbours 6 O at 1.91–2.45 Å
Zr: neighbours 6 O at 1.95–2.27 Å
Si: neighbours 4 O at 1.59–1.69 Å
S: neighbours 4 O at 1.44–1.51 Å
O: neighbours 0 to 1 S at 1.44–1.51 Å, 0 to 1 Mg at 1.91–2.45 Å, 0 to 3 Na at 2.24–3.02 Å, 0 to 1 Si at 1.59–1.69 Å, 0 to 1 Zr at 1.95–2.27 Å
Volume 495.6 Å³ per formula unit, formation energy -9366 kJ/mol

### Na4H4CP2O9
Space group P-4 (No. 81), 40 atoms in the conventional cell
Cell: a = 8.415 Å, c = 6.375 Å
Na ×4 at 0.0711 0.8179 0.6968; neighbours 6 O at 2.29–2.90 Å
Na ×4 at 0.4652 0.8014 0.1394; neighbours 6 O at 2.31–2.62 Å
P ×4 at 0.3306 0.0925 0.7933; neighbours 3 O at 1.50–1.54 Å, 1 C at 1.87 Å
H ×4 at 0.4271 0.6810 0.6982; neighbours 1 O at 0.98 Å
H ×4 at 0.3215 0.6486 0.5008; neighbours 1 O at 0.97 Å
C ×2 at 0.5000 0.0000 0.6466; neighbours 1 O at 1.23 Å, 2 P at 1.87 Å
O ×2 at 0.5000 0.0000 0.4534; neighbours 1 C at 1.23 Å, 4 Na at 2.62–2.90 Å
O ×4 at 0.3868 0.2662 0.8005; neighbours 1 P at 1.54 Å, 2 Na at 2.34–2.56 Å
O ×4 at 0.1829 0.0688 0.6641; neighbours 1 P at 1.50 Å, 3 Na at 2.30–2.35 Å
O ×4 at 0.3269 0.0163 0.0076; neighbours 1 P at 1.51 Å, 3 Na at 2.29–2.47 Å
O ×4 at 0.3188 0.6565 0.6525; neighbours 2 H at 0.97 Å, 2 Na at 2.32–2.50 Å
Volume 225.7 Å³ per formula unit, formation energy -3570 kJ/mol

### MgZrO3
Space group Cm (No. 8), 10 atoms in the conventional cell
Cell: a = 10.007 Å, b = 4.025 Å, c = 3.423 Å, β = 92.54 °
Mg ×2 at 0.3445 0.0000 0.9882; neighbours 6 O at 2.09–2.30 Å
Zr ×2 at 0.5293 0.5000 0.5100; neighbours 5 O at 1.93–2.08 Å
O ×2 at 0.4169 0.5000 0.0062; neighbours 2 Zr at 2.02–2.08 Å, 2 Mg at 2.14 Å
O ×2 at 0.7209 0.5000 0.4657; neighbours 1 Zr at 1.93 Å, 2 Mg at 2.09–2.13 Å
O ×2 at 0.4891 0.0000 0.5300; neighbours 2 Zr at 2.05 Å, 2 Mg at 2.18–2.30 Å
Volume 68.9 Å³ per formula unit, formation energy -1586 kJ/mol

### Sr2CeBiO6
Space group Fm-3m (No. 225), 40 atoms in the conventional cell
Cell: a = 8.678 Å
Sr ×8 at 0.7500 0.2500 0.2500; neighbours 12 O at 3.07 Å
Ce ×4 at 0.0000 0.0000 0.0000; neighbours 6 O at 2.18 Å
Bi ×4 at 0.5000 0.0000 0.0000; neighbours 6 O at 2.16 Å
O ×24 at 0.7490 0.0000 0.0000; neighbours 1 Bi at 2.16 Å, 1 Ce at 2.18 Å, 4 Sr at 3.07 Å
Volume 163.4 Å³ per formula unit, formation energy -2450 kJ/mol
Same arrangement of atoms: LiBa2ReO6, Ba2MnReO6, Cs2ScAuI6, K2CuSmCl6